# Lowest-energy products of mixtures of solids, 0 K (calculated)

Cr2Se3 + Lu2Se3: no products of lower energy found
AgBr + GeBr4: no products of lower energy found


# Bond lengths by coordination number

bond        neighbours  average length, median (Å)  average length, middle 80% (Å)  crystals  example
Cr(III)–Se  6           2.53                        2.51–2.55                       22        Cr2Se3


# Polymorphs of CrSe2 (±7 meV/atom)

1) P-3m1, 59.1 Å³ per formula unit, relative energy 0 meV/atom; a = 3.479 Å, c = 5.635 Å
   Cr (0.000, 0.000, 0.000): 6 Se at 2.48 Å
   Se (0.667, 0.333, 0.742): 3 Cr at 2.48 Å
2) F-43m, 60.5 Å³ per formula unit, relative energy 17 meV/atom; a = 9.892 Å
   Cr (0.618, 0.382, 0.382): 6 Se at 2.45–2.51 Å
   Se (0.629, 0.371, 0.129): 3 Cr at 2.51 Å
   Se (0.371, 0.371, 0.371): 3 Cr at 2.45 Å